Polymorphs of MgCe2V2O8 (calculated, ±8 kJ/mol)

A) C2, 184.1 Å³ per formula unit, energy above the lowest 54.4 kJ/mol; a = 6.486 Å, b = 14.294 Å, c = 5.044 Å, β = 128.0 °
   Ce: 6 O at 2.12–2.46 Å
   Mg: 4 O at 1.95–1.97 Å
   V: 6 O at 1.97–2.16 Å
   O: 0 to 1 Mg at 1.95–1.97 Å, 1 to 2 V at 1.97–2.16 Å, 1 to 2 Ce at 2.12–2.46 Å

B) C2, 186.2 Å³ per formula unit, energy above the lowest 0.0 kJ/mol; a = 6.563 Å, b = 10.502 Å, c = 6.297 Å, β = 120.9 °
   Ce: 8 O at 2.36–2.60 Å
   Mg: 4 O at 1.95 Å
   V: 4 O at 1.72–1.88 Å
   O: 1 V at 1.72–1.88 Å, 0 to 1 Mg at 1.95 Å, 2 Ce at 2.36–2.60 Å


Polymorphs of CeVO4 (±0.9 kcal/mol)

1) I4_1/a, 77.7 Å³ per formula unit, relative energy 1.2 kcal/mol; a = 5.144 Å, c = 11.743 Å; origin choice 2
   Ce (0.500, 0.750, 0.125): 8 O at 2.47 Å
   V (0.000, 0.250, 0.125): 4 O at 1.72 Å
   O (0.250, 0.381, 0.046): 1 V at 1.72 Å, 2 Ce at 2.47 Å
2) I4_1/amd, 87.8 Å³ per formula unit, relative energy 0.0 kcal/mol; a = 7.369 Å, c = 6.465 Å; origin choice 2
   Ce (0.000, 0.250, 0.375): 8 O at 2.42–2.51 Å
   V (0.000, 0.750, 0.125): 4 O at 1.71 Å
   O (0.679, 0.250, 0.456): 1 V at 1.71 Å, 2 Ce at 2.42–2.51 Å
3) P2_1/c, 77.9 Å³ per formula unit, relative energy 30.2 kcal/mol; a = 6.159 Å, b = 8.523 Å, c = 6.456 Å, β = 113.2 °
   Ce (0.438, 0.156, 0.785): 7 O at 2.17–2.35 Å
   V (0.085, 0.853, 0.732): 5 O at 1.67–2.04 Å
   O (0.932, 0.548, 0.779): 1 V at 1.67 Å, 1 Ce at 2.34 Å
   O (0.559, 0.116, 0.161): 1 V at 2.04 Å, 3 Ce at 2.27–2.34 Å
   O (0.844, 0.208, 0.967): 2 V at 1.89–1.95 Å, 1 Ce at 2.35 Å
   O (0.737, 0.668, 0.090): 1 V at 1.98 Å, 2 Ce at 2.17–2.23 Å
4) P2_1/c, 80.4 Å³ per formula unit, relative energy 2.0 kcal/mol; a = 6.653 Å, b = 7.198 Å, c = 8.278 Å, β = 125.8 °
   Ce (0.826, 0.845, 0.225): 10 O at 2.46–3.32 Å
   V (0.315, 0.664, 0.700): 4 O at 1.69–1.73 Å
   O (0.821, 0.996, 0.746): 1 V at 1.73 Å, 2 Ce at 2.46–2.49 Å
   O (0.111, 0.846, 0.612): 1 V at 1.71 Å, 3 Ce at 2.51–2.90 Å
   O (0.614, 0.720, 0.886): 1 V at 1.70 Å, 2 Ce at 2.46–2.49 Å
   O (0.345, 0.896, 0.017): 1 V at 1.69 Å, 3 Ce at 2.47–3.32 Å


Polymorphs of CeVO3 (±7 meV/atom)

A) Pm-3m, 57.7 Å³ per formula unit, relative energy 97 meV/atom
   Ce: 12 O at 2.73 Å
   V: 6 O at 1.93 Å
   O: 2 V at 1.93 Å, 4 Ce at 2.73 Å

B) Pnma, 59.0 Å³ per formula unit, relative energy 0 meV/atom
   Ce: 10 O at 2.37–3.22 Å
   V: 6 O at 1.99–2.03 Å
   O: 2 V at 2.00–2.03 Å, 3 Ce at 2.39–2.70 Å
   O: 2 V at 1.99 Å, 4 Ce at 2.37–3.22 Å


Polymorphs of Mg6CeV (±5 kJ/mol)

A) Amm2, 188.4 Å³ per formula unit, relative energy 0.0 kJ/mol; a = 5.057 Å, b = 6.447 Å, c = 11.559 Å
   Ce (0.000, 0.000, 0.683): 2 V at 3.08 Å, 10 Mg at 3.19–3.43 Å, 2 Ce at 5.06 Å
   Mg (0.500, 0.254, 0.574): 8 Mg at 3.06–3.31 Å, 2 V at 3.18–3.44 Å, 2 Ce at 3.27 Å
   Mg (0.500, 0.500, 0.825): 10 Mg at 3.16–3.31 Å, 2 V at 3.23 Å
   Mg (0.000, 0.758, 0.924): 8 Mg at 3.06–3.46 Å, 2 V at 3.14 Å, 2 Ce at 3.19–3.43 Å
   Mg (0.000, 0.500, 0.661): 10 Mg at 3.15–3.46 Å, 2 Ce at 3.23 Å
   V (0.500, 0.000, 0.836): 2 Ce at 3.08 Å, 10 Mg at 3.14–3.44 Å

B) Amm2, 187.4 Å³ per formula unit, relative energy 0.2 kJ/mol; a = 5.130 Å, b = 6.119 Å, c = 11.944 Å
   Ce (0.500, 0.000, 0.681): 2 V at 3.07 Å, 14 Mg at 3.20–4.25 Å
   Mg (0.500, 0.250, 0.928): 8 Mg at 3.06–3.33 Å, 2 V at 3.16–3.55 Å, 2 Ce at 3.32–3.39 Å
   Mg (0.000, 0.744, 0.577): 6 Mg at 2.98–3.18 Å, 2 V at 3.13 Å, 2 Ce at 3.25 Å
   Mg (0.000, 0.500, 0.804): 2 V at 3.09 Å, 8 Mg at 3.09–3.33 Å, 4 Ce at 4.25 Å
   Mg (0.000, 0.000, 0.842): 8 Mg at 3.09–3.18 Å, 2 Ce at 3.20 Å
   V (0.500, 0.500, 0.659): 2 Ce at 3.07 Å, 10 Mg at 3.09–3.55 Å


Polymorphs of CeW2O8 (±7 meV/atom)

A) C2/c, 157.4 Å³ per formula unit, energy above the lowest 0 meV/atom; a = 11.875 Å, b = 8.106 Å, c = 7.742 Å, β = 122.4 °
   Ce: 8 O at 2.25–2.44 Å
   W: 5 O at 1.70–2.04 Å
   O: 1 to 2 W at 1.70–2.04 Å, 0 to 2 Ce at 2.25–2.44 Å

B) Pbca, 167.2 Å³ per formula unit, energy above the lowest 22 meV/atom; a = 9.378 Å, b = 14.034 Å, c = 10.165 Å
   Ce: 8 O at 2.28–2.40 Å
   W: 4 to 5 O at 1.76–2.84 Å
   O: 1 to 2 W at 1.76–2.84 Å, 1 Ce at 2.28–2.40 Å

C) P2_13, 213.8 Å³ per formula unit, energy above the lowest 75 meV/atom; a = 9.492 Å
   Ce: 6 O at 2.19–2.25 Å
   W: 4 to 5 O at 1.72–2.38 Å
   O: 1 to 2 W at 1.72–2.38 Å, 0 to 1 Ce at 2.19–2.25 Å


Polymorphs of Mg14CeW (±2 kcal/mol)

A) P-6m2, 362.3 Å³ per formula unit, energy above the lowest 16.0 kcal/mol; a = 6.422 Å, c = 10.141 Å
   Ce: 12 Mg at 3.21–3.27 Å
   Mg: 10 to 12 Mg at 3.02–3.39 Å, 0 to 2 Ce at 3.21–3.27 Å, 0 to 2 W at 2.96–3.21 Å
   W: 12 Mg at 2.96–3.21 Å
B) Amm2, 357.3 Å³ per formula unit, energy above the lowest 0.0 kcal/mol; a = 10.341 Å, b = 6.046 Å, c = 11.427 Å
   Ce: 2 W at 3.03 Å, 14 Mg at 3.20–4.14 Å
   Mg: 8 to 12 Mg at 2.95–3.39 Å, 0 to 2 W at 2.94–3.40 Å, 0 to 2 Ce at 3.20–4.14 Å
   W: 10 Mg at 2.94–3.40 Å, 2 Ce at 3.03 Å


Polymorphs of KBaCeWO6 (±6 kJ/mol)

A) Pnnn, 152.7 Å³ per formula unit, energy above the lowest 0.0 kJ/mol
   K: 12 O at 2.83–3.16 Å
   Ba: 12 O at 2.86–3.19 Å
   Ce: 6 O at 2.33 Å
   W: 6 O at 1.92 Å
   O: 1 W at 1.92 Å, 1 Ce at 2.33 Å, 2 K at 2.83–3.16 Å, 2 Ba at 2.86–3.19 Å
B) F-43m, 153.2 Å³ per formula unit, energy above the lowest 5.4 kJ/mol
   K: 12 O at 3.01 Å
   Ba: 12 O at 3.01 Å
   Ce: 6 O at 2.33 Å
   W: 6 O at 1.92 Å
   O: 1 W at 1.92 Å, 1 Ce at 2.33 Å, 2 K at 3.01 Å, 2 Ba at 3.01 Å


Crystal structure (±3 kJ/mol per atom)

### KCeMnWO6
Space group F-43m (No. 216), 40 atoms in the conventional cell
Cell: a = 7.962 Å
K ×4 at 0.7500 0.7500 0.7500
Ce ×4 at 0.7500 0.7500 0.2500
Mn ×4 at 0.5000 0.5000 0.5000
W ×4 at 0.5000 0.0000 0.5000
O ×24 at 0.7388 0.0000 0.5000
Volume 126.2 Å³ per formula unit, formation energy -2501 kJ/mol


Polymorphs of Ce2WO6 (±1.4 kcal/mol)

1) P4_2/mnm, 133.9 Å³ per formula unit, energy above the lowest 31.6 kcal/mol
   Ce: 6 O at 2.33–2.42 Å
   W: 6 O at 1.91–1.93 Å
   O: 1 W at 1.91–1.93 Å, 2 Ce at 2.33–2.42 Å

2) C2/c, 126.0 Å³ per formula unit, energy above the lowest 0.0 kcal/mol
   Ce: 8 O at 2.28–2.79 Å
   W: 5 O at 1.80–2.10 Å
   O: 0 to 1 W at 1.80–2.10 Å, 2 to 4 Ce at 2.28–2.79 Å


Polymorphs of KSrCeWO6 (±6 kJ/mol)

A) F-43m, 150.3 Å³ per formula unit, energy above the lowest 45.4 kJ/mol; a = 8.441 Å
   K: 12 O at 2.99 Å
   Sr: 12 O at 2.99 Å
   Ce: 6 O at 2.30 Å
   W: 6 O at 1.92 Å
   O: 1 W at 1.92 Å, 1 Ce at 2.30 Å, 2 K at 2.99 Å, 2 Sr at 2.99 Å

B) P4_2, 146.9 Å³ per formula unit, energy above the lowest 0.0 kJ/mol; a = 8.404 Å, c = 8.318 Å
   K: 12 O at 2.70–3.27 Å
   Sr: 8 O at 2.47–2.81 Å
   Ce: 6 O at 2.27–2.43 Å
   W: 6 O at 1.88–1.97 Å
   O: 1 W at 1.88–1.97 Å, 1 Ce at 2.27–2.43 Å, 1 to 2 Sr at 2.47–2.81 Å, 2 K at 2.70–3.27 Å